# Relaxed crystal structures (computed, machine-learned potential, ±5 kJ/mol per atom)

LiVSiO4
Space group Cmcm (No. 63), 28 atoms in the conventional cell
Cell: a = 5.415 Å, b = 8.136 Å, c = 6.091 Å
Li ×4 at 0.5000 0.8306 0.2500
V ×4 at 0.0000 0.0000 0.0000
Si ×4 at 0.5000 0.8485 0.7500
O ×8 at 0.2590 0.0257 0.2500
O ×8 at 0.5000 0.2636 0.0333
Volume 67.1 Å³ per formula unit, formation energy -1904 kJ/mol

---

NaTbH2S2O9
Space group P3_121 (No. 152), 45 atoms in the conventional cell
Cell: a = 6.828 Å, c = 12.657 Å
Na ×3 at 0.4724 0.0000 0.8333
Tb ×3 at 0.0000 0.4359 0.6667
H ×6 at 0.9079 0.9546 0.7098
S ×6 at 0.9861 0.4422 0.4251
O ×6 at 0.1263 0.3841 0.4933
O ×6 at 0.8669 0.5141 0.4985
O ×3 at 0.0000 0.0853 0.6667
O ×6 at 0.1266 0.6206 0.3497
O ×6 at 0.8279 0.2413 0.3644
Volume 170.3 Å³ per formula unit, formation energy -3053 kJ/mol
Same arrangement of atoms: NaDyH2S2O9, NaGdH2S2O9, NaNdH2S2O9

---

CsAg7S4
Space group P4/n (No. 85), 48 atoms in the conventional cell, origin choice 2
Cell: a = 10.991 Å, c = 8.428 Å
Cs ×2 at 0.2500 0.2500 0.6257
Cs ×2 at 0.2500 0.2500 0.1227
Ag ×4 at 0.0000 0.5000 0.0000
Ag ×8 at 0.4740 0.5392 0.6598
Ag ×8 at 0.7329 0.1153 0.8742
Ag ×8 at 0.2878 0.8906 0.6168
S ×8 at 0.9914 0.3053 0.8693
S ×8 at 0.0017 0.6941 0.6233
Volume 254.5 Å³ per formula unit, formation energy -364 kJ/mol
Same arrangement of atoms: TlCu7S4, RbAg7S4

---

MgWSi4O10
Space group P4/ncc (No. 130), 64 atoms in the conventional cell, origin choice 2
Cell: a = 7.300 Å, c = 14.788 Å
Mg ×4 at 0.7500 0.2500 0.5000
Si ×16 at 0.4026 0.9890 0.6462
W ×4 at 0.7500 0.7500 0.5743
O ×16 at 0.4705 0.8383 0.5748
O ×16 at 0.5037 0.8149 0.3724
O ×8 at 0.9340 0.4340 0.2500
Volume 197.0 Å³ per formula unit, formation energy -4202 kJ/mol
Same arrangement of atoms: ZnCuSi4O10, MgFeSi4O10, ZnCrSi4O10, ZnMnSi4O10

---

MnCd4Te5
Space group I-4 (No. 82), 20 atoms in the conventional cell
Cell: a = 10.188 Å, c = 6.443 Å
Mn ×2 at 0.0000 0.5000 0.2500
Cd ×8 at 0.8997 0.2011 0.7507
Te ×8 at 0.8033 0.4019 0.4951
Te ×2 at 0.0000 0.0000 0.5000
Volume 334.4 Å³ per formula unit, formation energy -522 kJ/mol

---

SrLaMnO4
Space group I4mm (No. 107), 14 atoms in the conventional cell
Cell: a = 3.779 Å, c = 12.980 Å
Sr ×2 at 0.5000 0.5000 0.1436
La ×2 at 0.0000 0.0000 0.3559
Mn ×2 at 0.0000 0.0000 0.0053
O ×4 at 0.0000 0.5000 0.4948
O ×2 at 0.5000 0.5000 0.3308
O ×2 at 0.0000 0.0000 0.1747
Volume 92.7 Å³ per formula unit, formation energy -2053 kJ/mol
Same arrangement of atoms: CaNdAlO4, SrNdGaO4, SrCoGdO4, SrNdVO4